# Crystal structures (calculated, ±5 kJ/mol per atom)

### NdTi2Co10
Space group Immm (No. 71), 26 atoms in the conventional cell
Cell: a = 4.684 Å, b = 8.428 Å, c = 8.536 Å
Nd ×2 at 0.5000 0.0000 0.5000; neighbours 2 Ti at 2.99 Å, 18 Co at 3.00–3.22 Å, 2 Nd at 4.68 Å
Ti ×4 at 0.0000 0.5000 0.6499; neighbours 12 Co at 2.56–2.92 Å, 1 Ti at 2.56 Å, 1 Nd at 2.99 Å
Co ×4 at 0.0000 0.2226 0.5000; neighbours 8 Co at 2.45–2.66 Å, 2 Ti at 2.67 Å, 2 Nd at 3.00 Å
Co ×4 at 0.5000 0.5000 0.2202; neighbours 8 Co at 2.42–2.66 Å, 2 Ti at 2.59 Å, 2 Nd at 3.00 Å
Co ×8 at 0.2500 0.7500 0.7500; neighbours 8 Co at 2.34–2.60 Å, 2 Ti at 2.56 Å, 2 Nd at 3.22 Å
Co ×4 at 0.5000 0.6401 0.5000; neighbours 9 Co at 2.36–2.66 Å, 4 Ti at 2.92 Å, 1 Nd at 3.03 Å
Volume 168.5 Å³ per formula unit, formation energy -153 kJ/mol

---

### MgEu2V2O8
Space group C2 (No. 5), 26 atoms in the conventional cell
Cell: a = 6.449 Å, b = 10.386 Å, c = 6.256 Å, β = 120.43 °
Eu ×2 at 0.0000 0.9043 0.5000; neighbours 8 O at 2.39–2.66 Å
Eu ×2 at 0.5000 0.6195 0.0000; neighbours 8 O at 2.38–2.63 Å
Mg ×2 at 0.0000 0.6145 0.5000; neighbours 4 O at 1.95–1.99 Å
V ×2 at 0.0000 0.6323 0.0000; neighbours 4 O at 1.68–1.74 Å
V ×2 at 0.5000 0.8503 0.5000; neighbours 4 O at 1.73–1.89 Å
O ×4 at 0.5991 0.7671 0.3285; neighbours 1 V at 1.73 Å, 2 Eu at 2.38–2.66 Å
O ×4 at 0.7491 0.0419 0.1584; neighbours 1 V at 1.68 Å, 2 Eu at 2.39–2.42 Å
O ×4 at 0.0625 0.7149 0.7980; neighbours 1 V at 1.74 Å, 1 Mg at 1.99 Å, 2 Eu at 2.60–2.63 Å
O ×4 at 0.7374 0.9785 0.6664; neighbours 1 V at 1.89 Å, 1 Mg at 1.95 Å, 2 Eu at 2.41–2.52 Å
Volume 180.6 Å³ per formula unit, formation energy -3622 kJ/mol

---

# Crystal structures (±1.2 kcal/mol per atom)

### WF5
Space group I4/m (No. 87), 12 atoms in the conventional cell
Cell: a = 6.376 Å, c = 3.996 Å
W ×2 at 0.0000 0.0000 0.0000; neighbours 6 F at 1.85–2.00 Å
F ×8 at 0.7259 0.0930 0.0000; neighbours 1 W at 1.85 Å
F ×2 at 0.5000 0.5000 0.0000; neighbours 2 W at 2.00 Å
Volume 81.2 Å³ per formula unit, formation energy −342 kcal/mol
Same arrangement of atoms: SbF5, BiF5

---

### BaMo6S8
Space group P-1 (No. 2), 15 atoms in the conventional cell
Cell: a = 6.572 Å, b = 6.640 Å, c = 6.656 Å, α = 88.64 °, β = 88.67 °, γ = 87.96 °
Ba ×1 at 0.0000 0.0000 0.0000; neighbours 8 S at 2.96–3.21 Å
Mo ×2 at 0.5664 0.4171 0.2329; neighbours 5 S at 2.37–2.61 Å, 4 Mo at 2.63–2.72 Å
Mo ×2 at 0.4168 0.2325 0.5656; neighbours 5 S at 2.36–2.60 Å, 4 Mo at 2.64–2.72 Å
Mo ×2 at 0.2383 0.5653 0.4191; neighbours 5 S at 2.41–2.62 Å, 4 Mo at 2.63–2.68 Å
S ×2 at 0.2550 0.2474 0.2520; neighbours 3 Mo at 2.36–2.41 Å, 1 Ba at 2.96 Å
S ×2 at 0.3921 0.7368 0.1236; neighbours 4 Mo at 2.46–2.61 Å, 1 Ba at 3.18 Å
S ×2 at 0.7376 0.1218 0.3878; neighbours 4 Mo at 2.44–2.60 Å, 1 Ba at 3.18 Å
S ×2 at 0.1224 0.3910 0.7384; neighbours 4 Mo at 2.45–2.62 Å, 1 Ba at 3.21 Å
Volume 290.1 Å³ per formula unit, formation energy −353 kcal/mol

---

### NaMgGaS3O12
Space group R3c (No. 161), 108 atoms in the conventional cell
Cell: a = 8.438 Å, c = 21.527 Å
Na ×6 at 0.6667 0.3333 0.8313; neighbours 6 O at 2.40–2.41 Å
Mg ×6 at 0.6667 0.3333 0.6886; neighbours 6 O at 1.97–2.04 Å
Ga ×6 at 0.6667 0.3333 0.9812; neighbours 6 O at 1.94–1.98 Å
S ×18 at 0.6221 0.6583 0.9174; neighbours 4 O at 1.44–1.48 Å
O ×18 at 0.5325 0.6721 0.9723; neighbours 1 S at 1.44 Å, 1 Mg at 1.97 Å
O ×18 at 0.7899 0.9745 0.6933; neighbours 1 S at 1.48 Å, 1 Ga at 1.94 Å
O ×18 at 0.6776 0.1498 0.7474; neighbours 1 S at 1.45 Å, 1 Mg at 2.04 Å, 1 Na at 2.41 Å
O ×18 at 0.6340 0.4888 0.9192; neighbours 1 S at 1.48 Å, 1 Ga at 1.98 Å, 1 Na at 2.40 Å
Volume 221.2 Å³ per formula unit, formation energy −828 kcal/mol
Same arrangement of atoms: NaZnInS3O12, CaTiTaP3O12, NaYTaP3O12, MnCrTiP3O12

---

### Ti3WC3N
Space group R3m (No. 160), 24 atoms in the conventional cell
Cell: a = 3.038 Å, c = 29.979 Å
Ti ×3 at 0.0000 0.0000 0.9986; neighbours 3 C at 2.12 Å, 3 N at 2.16 Å, 3 Ti at 3.02 Å
Ti ×3 at 0.3333 0.6667 0.9164; neighbours 6 C at 2.15–2.17 Å, 12 Ti at 3.02 Å
Ti ×3 at 0.6667 0.3333 0.8338; neighbours 6 C at 2.15 Å, 3 W at 3.03 Å, 9 Ti at 3.03 Å
W ×3 at 0.0000 0.0000 0.7512; neighbours 3 C at 2.14 Å, 3 N at 2.19 Å, 3 Ti at 3.03 Å
C ×3 at 0.6667 0.3333 0.9591; neighbours 6 Ti at 2.12–2.17 Å
C ×3 at 0.0000 0.0000 0.8752; neighbours 6 Ti at 2.15 Å
C ×3 at 0.3333 0.6667 0.7918; neighbours 3 W at 2.14 Å, 3 Ti at 2.16 Å
N ×3 at 0.6667 0.3333 0.7072; neighbours 3 Ti at 2.16 Å, 3 W at 2.19 Å
Volume 79.9 Å³ per formula unit, formation energy −148 kcal/mol